# Lowest-energy products of mixtures of solids, 0 K (calculated, from a machine-learned potential)

2 ZnCl2 + Zr ⟶ 2 Zn + ZrCl4   -148 ± 13 kJ/mol
HgO + Ni ⟶ Hg + NiO   -148 ± 6 kJ/mol
Tm2Te3 + Ce2Te3: no products of lower energy found
2 H2O + Ce ⟶ 2 H2 + CeO2   -457 ± 40 kJ/mol
Pm2O3 + Mn: no products of lower energy found
EuSe + HfSe2: no products of lower energy found
RbF + Li ⟶ Rb + LiF   -62 ± 6 kJ/mol
CsBr + Ta: no products of lower energy found

* * *

ZnCl2 + OsCl4: no products of lower energy found
CuS + 2 K ⟶ Cu + K2S   -3.20 ± 0.14 eV
BaSe + Tm: no products of lower energy found
NbBr5 + PdBr2: no products of lower energy found
CO2 + Tb2O3: no products of lower energy found
Dy2Te3 + Na2Te: no products of lower energy found

* * *

# Solid-state reactions, energies at 0 K

3 ZnCl2 + Gd2S3 = 3 ZnS + 2 GdCl3   -222 ± 30 kJ/mol
2 Rb2O + ZrTe2 = 2 Rb2Te + ZrO2   -834 ± 30 kJ/mol
6 LiI + Al2Se3 = 3 Li2Se + 2 AlI3   273 ± 50 kJ/mol
Rb2Te + Cs2S = Rb2S + Cs2Te   -5 ± 17 kJ/mol
3 Cs2Te + 2 LaI3 = 6 CsI + La2Te3   -561 ± 50 kJ/mol
6 KF + La2O3 = 3 K2O + 2 LaF3   701 ± 30 kJ/mol
Na2O + BaS = Na2S + BaO   -37 ± 11 kJ/mol
2 Li2Se + ZrCl4 = 4 LiCl + ZrSe2   -251 ± 30 kJ/mol
2 AlBr3 + Lu2O3 = Al2O3 + 2 LuBr3   -309 ± 20 kJ/mol
2 AgCl + ZnSe = Ag2Se + ZnCl2   -28 ± 17 kJ/mol

* * *

3 ZnCl2 + 2 ScI3 = 3 ZnI2 + 2 ScCl3   -291 ± 12 kJ/mol
3 SrI2 + 2 ScCl3 = 3 SrCl2 + 2 ScI3   90 ± 12 kJ/mol
6 RbCl + Ga2Te3 = 3 Rb2Te + 2 GaCl3   751 ± 50 kJ/mol
3 CdI2 + Nd2S3 = 3 CdS + 2 NdI3   133 ± 30 kJ/mol
3 K2Te + 2 LuCl3 = 6 KCl + Lu2Te3   -447 ± 50 kJ/mol
CaI2 + SrF2 = CaF2 + SrI2   -31 ± 4 kJ/mol
2 ZnBr2 + HfTe2 = 2 ZnTe + HfBr4   -16 ± 30 kJ/mol
Li2O + ZnF2 = 2 LiF + ZnO   -219 ± 10 kJ/mol

* * *

# K2ZnCl4 polymorphs (±5 kJ/mol)

1) Pnma, 193.5 Å³ per formula unit, relative energy 7.3 kJ/mol; a = 8.815 Å, b = 7.035 Å, c = 12.479 Å
   K: 8 to 9 Cl at 3.06–3.78 Å
   Zn: 4 Cl at 2.23–2.28 Å
   Cl: 1 Zn at 2.23–2.28 Å, 4 to 5 K at 3.06–3.78 Å
2) Pna2_1, 193.6 Å³ per formula unit, relative energy 7.2 kJ/mol; a = 8.807 Å, b = 12.479 Å, c = 7.048 Å
   K: 8 Cl at 3.07–3.76 Å
   Zn: 4 Cl at 2.23–2.28 Å
   Cl: 1 Zn at 2.23–2.28 Å, 3 to 5 K at 3.07–3.76 Å
3) Cc, 192.8 Å³ per formula unit, relative energy 0.0 kJ/mol; a = 14.315 Å, b = 24.393 Å, c = 26.509 Å, β = 90.1 °
   K: 6 to 8 Cl at 3.04–3.98 Å
   Zn: 4 Cl at 2.22–2.32 Å
   Cl: 1 Zn at 2.22–2.32 Å, 3 to 5 K at 3.04–3.98 Å
4) Pna2_1, 192.9 Å³ per formula unit, relative energy 0.2 kJ/mol; a = 26.477 Å, b = 12.216 Å, c = 7.157 Å
   K: 6 to 8 Cl at 3.06–3.98 Å
   Zn: 4 Cl at 2.23–2.30 Å
   Cl: 1 Zn at 2.23–2.30 Å, 3 to 5 K at 3.06–3.98 Å

* * *

# Lowest-energy products of mixtures of solids, 0 K

ZnCl2 + SrCl2 → SrZnCl4
Formation energies (kcal/mol): ZnCl2 -100; SrCl2 -200; SrZnCl4 -302.
ΔE = 1×(-302) − 1×(-100) − 1×(-200) = -2 ± 1 kcal/mol

ZrBr4 + 2 Ba → Zr + 2 BaBr2
Formation energies (kcal/mol): ZrBr4 -167; Ba 0; Zr 0; BaBr2 -179.
ΔE = 1×(0) + 2×(-179) − 1×(-167) − 2×(0) = -191 ± 3 kcal/mol

Tm2S3 + Cs2S → 2 CsTmS2
Formation energies (kcal/mol): Tm2S3 -273; Cs2S -86; CsTmS2 -198.
ΔE = 2×(-198) − 1×(-273) − 1×(-86) = -37 ± 4 kcal/mol

* * *

ZnCl2 + HoCl3: no products of lower energy found

Li2S + Mo: no products of lower energy found

3 IrF4 + 2 W → 3 Ir + 2 WF6
Formation energies (kJ/mol): IrF4 -669.6; W 0.0; Ir 0.0; WF6 -1794.4.
ΔE = 3×(0.0) + 2×(-1794.4) − 3×(-669.6) − 2×(0.0) ≈ -1580 ± 30 kJ/mol

TiI4 + SiI4: no products of lower energy found

Sm2S3 + Tb → 2 SmS + TbS
Formation energies (kJ/mol): Sm2S3 -1152.1; Tb 0.0; SmS -464.4; TbS -444.4.
ΔE = 2×(-464.4) + 1×(-444.4) − 1×(-1152.1) − 1×(0.0) ≈ -221 ± 20 kJ/mol

6 PdF2 + 12 Tl → 9 TlF + TlF3 + 2 Pd3Tl
Formation energies (kJ/mol): PdF2 -360.5; Tl 0.0; TlF -325.9; TlF3 -734.2; Pd3Tl -127.0.
ΔE = 9×(-325.9) + 1×(-734.2) + 2×(-127.0) − 6×(-360.5) − 12×(0.0) ≈ -1758 ± 60 kJ/mol

* * *

ZnCl2 + PCl5: no products of lower energy found
RhCl3 + PmCl3: no products of lower energy found
3 Sb2O5 + 10 Al -> 6 Sb + 5 Al2O3   −55.66 ± 0.6 eV
MoF6 + CaF2: no products of lower energy found
6 Cs2O + 2 U -> 10 Cs + UO2 + Cs2UO4   −10.39 ± 0.4 eV
4 PrI3 + Mg -> MgI2 + 2 Pr2I5   −1.54 ± 0.3 eV

* * *

# Solid-state reactions, energies at 0 K

ZnCl2 + CdF2 ⟶ ZnF2 + CdCl2   -0.43 ± 0.04 eV
3 Li2Te + Be3N2 ⟶ 2 Li3N + 3 BeTe   10.21 ± 0.5 eV
4 LaF3 + Zr3N4 ⟶ 4 LaN + 3 ZrF4   12.33 ± 0.8 eV
2 Ca3N2 + 3 ZrF4 ⟶ 6 CaF2 + Zr3N4   -20.34 ± 0.9 eV

* * *

# Lowest-energy products of mixtures of solids, 0 K

ZnCl2 + FeCl3: no products of lower energy found

La2S3 + U -> 2 LaS + US
Formation energies (eV): La2S3 -12.45; U 0.00; LaS -4.77; US -3.56.
ΔE = 2×(-4.77) + 1×(-3.56) − 1×(-12.45) − 1×(0.00) = -0.65 ± 0.5 eV

EuBr2 + Hg2Br2: no products of lower energy found

3 CO2 + 4 Gd -> 3 C + 2 Gd2O3
Formation energies (eV): CO2 -4.426; Gd 0.000; C 0.000; Gd2O3 -19.061.
ΔE = 3×(0.000) + 2×(-19.061) − 3×(-4.426) − 4×(0.000) ≈ -24.84 ± 0.3 eV

VF5 + GeF4: no products of lower energy found

In2Te3 + 3 Be -> 2 In + 3 BeTe
Formation energies (eV): In2Te3 -1.967; Be 0.000; In 0.000; BeTe -1.117.
ΔE = 2×(0.000) + 3×(-1.117) − 1×(-1.967) − 3×(0.000) ≈ -1.38 ± 0.3 eV

BeF2 + CoF3: no products of lower energy found

5 ThSe2 + 4 Np -> 4 NpSe + Th2Se3 + 3 ThSe
Formation energies (eV): ThSe2 -6.065; Np 0.000; NpSe -3.273; Th2Se3 -9.888; ThSe -3.463.
ΔE = 4×(-3.273) + 1×(-9.888) + 3×(-3.463) − 5×(-6.065) − 4×(0.000) ≈ -3.04 ± 0.7 eV

BaS + CeS2: no products of lower energy found

2 GeTe + 3 Pd -> 2 PdGe + PdTe2
Formation energies (eV): GeTe -0.13; Pd 0.00; PdGe -0.98; PdTe2 -1.10.
ΔE = 2×(-0.98) + 1×(-1.10) − 2×(-0.13) − 3×(0.00) = -2.80 ± 0.3 eV